Crystal structures of CrI2 (computed, machine-learned potential, ±7 meV/atom)

1) C2/m, 99.2 Å³ per formula unit, energy above the lowest 1 meV/atom
   Cr: 6 I at 2.75–3.19 Å
   I: 3 Cr at 2.75–3.19 Å

2) Cmc2_1, 98.7 Å³ per formula unit, energy above the lowest 0 meV/atom
   Cr: 6 I at 2.74–3.19 Å
   I: 3 Cr at 2.74–3.19 Å
   I: 3 Cr at 2.75–3.19 Å

Mixtures of solids and their lowest-energy products at 0 K

CrI3 + La -> Cr + LaI3   -447 ± 10 kJ/mol
6 PtS + 5 Tc -> 2 TcPt3 + 3 TcS2   -218 ± 60 kJ/mol

CrI3 + TbI3: no products of lower energy found

14 MoO3 + 7 Sb2O3 ⟶ 4 MoO2 + 12 SbO2 + Mo10Sb2O31
Formation energies (kJ/mol): MoO3 -753.0; Sb2O3 -714.8; MoO2 -588.0; SbO2 -461.2; Mo10Sb2O31 -7986.9.
ΔE = 4×(-588.0) + 12×(-461.2) + 1×(-7986.9) − 14×(-753.0) − 7×(-714.8) ≈ -328 ± 60 kJ/mol

2 Cs2S + 4 Na ⟶ Cs + CsNa2 + 2 CsNaS
Formation energies (kJ/mol): Cs2S -361; Na 0; Cs 0; CsNa2 -1; CsNaS -380.
ΔE = 1×(0) + 1×(-1) + 2×(-380) − 2×(-361) − 4×(0) = -39 ± 30 kJ/mol

CuF2 + NbF5: no products of lower energy found

CrI3 + Ho -> Cr + HoI3   -354 ± 10 kJ/mol
PrBr3 + TiBr4: no products of lower energy found

CrI3 + Lu → Cr + LuI3
Formation energies (kcal/mol): CrI3 -54; Lu 0; Cr 0; LuI3 -133.
ΔE = 1×(0) + 1×(-133) − 1×(-54) − 1×(0) = -79 ± 2 kcal/mol

2 Yb2S3 + Tc → TcS2 + 4 YbS
Formation energies (kcal/mol): Yb2S3 -236; Tc 0; TcS2 -48; YbS -110.
ΔE = 1×(-48) + 4×(-110) − 2×(-236) − 1×(0) = -16 ± 9 kcal/mol

NbI5 + HfI4: no products of lower energy found

BiBr3 + 2 Tl → BiBr + 2 TlBr
Formation energies (kcal/mol): BiBr3 -62; Tl 0; BiBr -22; TlBr -39.
ΔE = 1×(-22) + 2×(-39) − 1×(-62) − 2×(0) = -38 ± 3 kcal/mol

KCl + Hg2Cl2: no products of lower energy found

3 CsF + Dy → 3 Cs + DyF3
Formation energies (kcal/mol): CsF -132.7; Dy 0.0; Cs 0.0; DyF3 -406.2.
ΔE = 3×(0.0) + 1×(-406.2) − 3×(-132.7) − 1×(0.0) ≈ -8 ± 3 kcal/mol

Nd2O3 + B2O3 → 2 NdBO3
Formation energies (kcal/mol): Nd2O3 -431.8; B2O3 -309.5; NdBO3 -391.8.
ΔE = 2×(-391.8) − 1×(-431.8) − 1×(-309.5) ≈ -42 ± 4 kcal/mol

CrF3 + EuF3: no products of lower energy found

Hg2F2 + PuF4: no products of lower energy found

LuBr3 + ZrBr4: no products of lower energy found

Relaxed crystal structures (±0.9 kcal/mol per atom)

Mn2CrI6
Space group C2/m (No. 12), 18 atoms in the conventional cell
Cell: a = 7.234 Å, b = 4.040 Å, c = 20.428 Å, β = 91.65 °
Mn ×4 at 0.1629 0.5000 0.8326; neighbours 6 I at 2.88–2.93 Å
Cr ×2 at 0.0000 0.0000 0.5000; neighbours 6 I at 2.77–3.12 Å
I ×4 at 0.0114 0.0000 0.2491; neighbours 3 Mn at 2.89–2.93 Å
I ×4 at 0.1391 0.5000 0.5799; neighbours 3 Cr at 2.77–3.12 Å
I ×4 at 0.3370 0.0000 0.9140; neighbours 3 Mn at 2.88–2.92 Å
Volume 298.4 Å³ per formula unit, formation energy -163 kcal/mol

Cr2PIO4
Space group P2_1/c (No. 14), 32 atoms in the conventional cell
Cell: a = 6.390 Å, b = 6.286 Å, c = 12.562 Å, β = 105.11 °
Cr ×4 at 0.5371 0.8504 0.1019; neighbours 4 O at 1.96–2.06 Å, 1 I at 2.96 Å
Cr ×4 at 0.0883 0.5114 0.8933; neighbours 3 O at 2.02–2.09 Å, 3 I at 2.85–3.35 Å
P ×4 at 0.5728 0.8690 0.3774; neighbours 4 O at 1.48–1.56 Å
I ×4 at 0.9984 0.0300 0.8406; neighbours 4 Cr at 2.85–3.35 Å
O ×4 at 0.5544 0.6731 0.7593; neighbours 1 P at 1.48 Å, 1 Cr at 1.96 Å
O ×4 at 0.5353 0.8361 0.9384; neighbours 1 P at 1.55 Å, 2 Cr at 2.05 Å
O ×4 at 0.4002 0.0325 0.3918; neighbours 1 P at 1.55 Å, 2 Cr at 2.02–2.04 Å
O ×4 at 0.2006 0.4641 0.0636; neighbours 1 P at 1.56 Å, 2 Cr at 2.06–2.09 Å
Volume 121.8 Å³ per formula unit, formation energy -371 kcal/mol

RbCrUIO10
Space group P-1 (No. 2), 28 atoms in the conventional cell
Cell: a = 7.249 Å, b = 7.880 Å, c = 8.354 Å, α = 82.82 °, β = 89.05 °, γ = 70.28 °
Rb ×2 at 0.2900 0.3947 0.6333; neighbours 10 O at 2.79–3.42 Å
U ×2 at 0.8558 0.8776 0.7697; neighbours 7 O at 1.78–2.65 Å
Cr ×2 at 0.2080 0.5645 0.0839; neighbours 4 O at 1.59–1.72 Å
I ×2 at 0.3717 0.8371 0.7719; neighbours 3 O at 1.79–1.83 Å
O ×2 at 0.1374 0.6594 0.8887; neighbours 1 Cr at 1.72 Å, 1 U at 2.32 Å, 1 Rb at 3.10 Å
O ×2 at 0.2697 0.3338 0.1023; neighbours 1 Cr at 1.71 Å, 1 U at 2.30 Å
O ×2 at 0.0330 0.6452 0.2009; neighbours 1 Cr at 1.59 Å, 1 Rb at 2.79 Å
O ×2 at 0.3952 0.6147 0.1338; neighbours 1 Cr at 1.61 Å, 1 Rb at 3.00 Å
O ×2 at 0.5050 0.9952 0.7162; neighbours 1 I at 1.83 Å, 1 U at 2.42 Å, 1 Rb at 3.00 Å
O ×2 at 0.1265 0.9773 0.6962; neighbours 1 I at 1.82 Å, 1 U at 2.39 Å
O ×2 at 0.4414 0.6978 0.6128; neighbours 1 I at 1.79 Å, 2 Rb at 2.80–2.93 Å
O ×2 at 0.7776 0.2107 0.6176; neighbours 1 U at 2.65 Å, 2 Rb at 3.34–3.42 Å
O ×2 at 0.8990 0.7546 0.5991; neighbours 1 U at 1.79 Å, 2 Rb at 2.96–3.25 Å
O ×2 at 0.8108 0.9921 0.9447; neighbours 1 U at 1.78 Å
Volume 222.8 Å³ per formula unit, formation energy -514 kcal/mol

RbCrI3
Space group P-1 (No. 2), 10 atoms in the conventional cell
Cell: a = 7.133 Å, b = 7.668 Å, c = 7.931 Å, α = 61.93 °, β = 85.91 °, γ = 80.52 °
Rb ×2 at 0.2775 0.6967 0.6319; neighbours 10 I at 3.60–4.55 Å
Cr ×1 at 0.0000 0.0000 0.0000; neighbours 6 I at 2.74–3.15 Å
Cr ×1 at 0.5000 0.0000 0.0000; neighbours 6 I at 2.77–3.10 Å
I ×2 at 0.1646 0.1665 0.1806; neighbours 2 Cr at 2.74–3.10 Å, 3 Rb at 3.60–4.48 Å
I ×2 at 0.2994 0.6817 0.1250; neighbours 2 Cr at 2.77–2.79 Å, 3 Rb at 3.73–4.07 Å
I ×2 at 0.2857 0.1905 0.6652; neighbours 2 Cr at 2.78–3.15 Å, 4 Rb at 3.73–4.55 Å
Volume 188.8 Å³ per formula unit, formation energy -119 kcal/mol